## Crystal structure (computed, ±0.03 eV per atom)

Li5V4O12F
Space group P2_1 (No. 4), 44 atoms in the conventional cell
Cell: a = 4.650 Å, b = 9.880 Å, c = 9.774 Å, β = 90.70 °
Li ×2; neighbours 4 O at 1.89–2.11 Å
Li ×2; neighbours 1 F at 1.84 Å, 4 O at 1.98–2.10 Å
Li ×2; neighbours 1 F at 1.89 Å, 3 O at 1.97–2.32 Å
Li ×2; neighbours 1 F at 1.95 Å, 4 O at 2.02–2.30 Å
Li ×2; neighbours 1 F at 1.85 Å, 3 O at 1.91–2.22 Å
V ×2; neighbours 6 O at 1.65–2.42 Å
V ×2; neighbours 6 O at 1.65–2.14 Å
V ×2; neighbours 6 O at 1.64–2.16 Å
V ×2; neighbours 6 O at 1.64–2.21 Å
O ×2; neighbours 1 V at 1.64 Å, 2 Li at 1.98–2.08 Å
O ×2; neighbours 1 V at 1.64 Å, 2 Li at 2.03–2.11 Å
O ×2; neighbours 2 V at 1.82–1.94 Å, 2 Li at 2.02–2.11 Å
O ×2; neighbours 4 V at 1.89–2.14 Å
O ×2; neighbours 2 V at 1.68–2.21 Å, 1 Li at 1.91 Å
O ×2; neighbours 2 V at 1.73–2.07 Å, 2 Li at 2.22–2.32 Å
O ×2; neighbours 1 V at 1.65 Å, 3 Li at 2.07–2.30 Å
O ×2; neighbours 1 V at 1.65 Å, 2 Li at 2.03–2.09 Å
O ×2; neighbours 2 V at 1.66–2.42 Å, 1 Li at 1.89 Å
O ×2; neighbours 2 V at 1.75–2.00 Å, 2 Li at 2.07–2.29 Å
O ×2; neighbours 2 V at 1.81–1.90 Å, 1 Li at 1.97 Å
O ×2; neighbours 4 V at 1.89–2.19 Å
F ×2; neighbours 4 Li at 1.84–1.95 Å
Volume 224.5 Å³ per formula unit, formation energy -54.28 eV per formula unit